Relaxed crystal structures (computed, machine-learned potential, ±1.2 kcal/mol per atom)

Ba4Ta2O9
Space group P6_3/m (No. 176), 30 atoms in the conventional cell
Cell: a = 6.055 Å, c = 16.480 Å
Ba ×2 at 0.0000 0.0000 0.7500; neighbours 12 O at 2.75–3.33 Å
Ba ×4 at 0.6667 0.3333 0.6342; neighbours 9 O at 2.65–3.47 Å
Ba ×2 at 0.0000 0.0000 0.5000; neighbours 6 O at 2.61 Å
Ta ×4 at 0.6667 0.3333 0.3403; neighbours 6 O at 1.89–2.15 Å
O ×6 at 0.4303 0.4740 0.7500; neighbours 2 Ta at 2.15 Å, 4 Ba at 2.75–3.33 Å
O ×12 at 0.2453 0.8909 0.6086; neighbours 1 Ta at 1.89 Å, 4 Ba at 2.61–3.47 Å
Volume 261.6 Å³ per formula unit, formation energy -1134 kcal/mol
Same arrangement of atoms: Ba4Nb2O9

NaMg14Ce
Space group Amm2 (No. 38), 32 atoms in the conventional cell
Cell: a = 10.452 Å, b = 6.499 Å, c = 11.494 Å
Na ×2 at 0.5000 0.0000 0.6663; neighbours 10 Mg at 3.20–3.39 Å, 2 Ce at 3.25 Å
Ce ×2 at 0.5000 0.5000 0.6679; neighbours 2 Na at 3.25 Å, 10 Mg at 3.27–3.32 Å
Mg ×2 at 0.0000 0.5000 0.6681; neighbours 12 Mg at 3.15–3.32 Å
Mg ×2 at 0.0000 0.0000 0.6682; neighbours 12 Mg at 3.16–3.33 Å
Mg ×4 at 0.5000 0.7601 0.4220; neighbours 8 Mg at 3.12–3.38 Å, 2 Na at 3.21–3.39 Å, 2 Ce at 3.29–3.31 Å
Mg ×4 at 0.0000 0.7489 0.4156; neighbours 12 Mg at 3.14–3.33 Å
Mg ×8 at 0.2399 0.7490 0.5803; neighbours 10 Mg at 3.14–3.34 Å, 1 Ce at 3.32 Å, 1 Na at 3.32 Å
Mg ×4 at 0.2446 0.0000 0.3327; neighbours 11 Mg at 3.18–3.32 Å, 1 Ce at 3.27 Å
Mg ×4 at 0.2550 0.5000 0.3338; neighbours 1 Na at 3.20 Å, 11 Mg at 3.23–3.34 Å
Volume 390.4 Å³ per formula unit, formation energy 19 kcal/mol

AgMgF3
Space group R-3c (No. 167), 30 atoms in the conventional cell
Cell: a = 5.498 Å, c = 13.482 Å
Mg ×6 at 0.6667 0.3333 0.3333; neighbours 6 F at 1.97 Å
Ag ×6 at 0.0000 0.0000 0.2500; neighbours 3 F at 2.41 Å
F ×18 at 0.4389 0.0000 0.2500; neighbours 2 Mg at 1.97 Å, 1 Ag at 2.41 Å
Volume 58.8 Å³ per formula unit, formation energy -321 kcal/mol

Li4Cu2Fe3NbP6O24
Space group P1 (No. 1), 40 atoms in the conventional cell
Cell: a = 8.480 Å, b = 8.493 Å, c = 8.877 Å, α = 61.85 °, β = 89.98 °, γ = 60.10 °
Li ×1 at 0.2638 0.9466 0.6778; neighbours 4 O at 1.88–2.38 Å
Li ×1 at 0.7364 0.1973 0.1505; neighbours 4 O at 1.93–2.17 Å
Li ×1 at 0.3491 0.9283 0.1643; neighbours 4 O at 1.91–2.11 Å
Li ×1 at 0.0784 0.5778 0.1472; neighbours 4 O at 1.92–2.17 Å
Nb ×1 at 0.1568 0.6964 0.4531; neighbours 6 O at 1.89–2.05 Å
Fe ×1 at 0.8621 0.2851 0.5786; neighbours 6 O at 1.94–2.02 Å
Fe ×1 at 0.6512 0.6924 0.9587; neighbours 6 O at 2.08–2.20 Å
Fe ×1 at 0.3559 0.3002 0.0668; neighbours 6 O at 2.00–2.37 Å
Cu ×1 at 0.6474 0.0937 0.8364; neighbours 4 O at 2.03–2.20 Å
Cu ×1 at 0.6526 0.8487 0.5223; neighbours 2 O at 1.94–2.00 Å
P ×1 at 0.9509 0.7966 0.7551; neighbours 4 O at 1.51–1.56 Å
P ×1 at 0.5576 0.4939 0.7604; neighbours 4 O at 1.50–1.57 Å
P ×1 at 0.2532 0.1989 0.7766; neighbours 4 O at 1.51–1.58 Å
P ×1 at 0.7709 0.7689 0.2655; neighbours 4 O at 1.50–1.58 Å
P ×1 at 0.4739 0.4992 0.2620; neighbours 4 O at 1.51–1.60 Å
P ×1 at 0.0483 0.1973 0.2777; neighbours 4 O at 1.51–1.59 Å
O ×1 at 0.8493 0.3498 0.1418; neighbours 1 P at 1.53 Å, 1 Li at 1.93 Å, 1 Fe at 2.14 Å
O ×1 at 0.7733 0.7781 0.0896; neighbours 1 P at 1.53 Å, 1 Fe at 2.12 Å, 1 Li at 2.15 Å, 1 Cu at 2.20 Å
O ×1 at 0.8704 0.0134 0.7361; neighbours 1 P at 1.53 Å, 1 Fe at 2.02 Å, 1 Cu at 2.03 Å
O ×1 at 0.4655 0.6976 0.1178; neighbours 1 P at 1.53 Å, 1 Li at 1.95 Å, 1 Fe at 2.11 Å
O ×1 at 0.0165 0.8103 0.5875; neighbours 1 P at 1.56 Å, 1 Nb at 1.93 Å
O ×1 at 0.7949 0.7540 0.7530; neighbours 1 P at 1.54 Å, 1 Cu at 1.94 Å, 1 Fe at 2.20 Å
O ×1 at 0.7409 0.4207 0.7133; neighbours 1 P at 1.50 Å, 1 Fe at 1.98 Å
O ×1 at 0.4990 0.6754 0.7895; neighbours 1 P at 1.52 Å, 1 Li at 1.88 Å, 1 Fe at 2.08 Å
O ×1 at 0.8621 0.5397 0.4185; neighbours 1 P at 1.50 Å, 1 Fe at 1.95 Å
O ×1 at 0.4465 0.0415 0.7732; neighbours 1 P at 1.53 Å, 1 Cu at 2.10 Å, 1 Fe at 2.19 Å, 1 Li at 2.38 Å
O ×1 at 0.8982 0.8490 0.2829; neighbours 1 P at 1.58 Å, 1 Nb at 2.02 Å, 1 Li at 2.17 Å
O ×1 at 0.6233 0.3808 0.4359; neighbours 1 P at 1.51 Å, 1 Fe at 1.94 Å
O ×1 at 0.3930 0.5932 0.5955; neighbours 1 P at 1.57 Å, 1 Nb at 1.89 Å
O ×1 at 0.1154 0.1443 0.7490; neighbours 1 P at 1.51 Å, 1 Li at 1.92 Å, 1 Fe at 2.02 Å
O ×1 at 0.5742 0.9229 0.2729; neighbours 1 P at 1.55 Å, 1 Cu at 2.00 Å, 1 Li at 2.11 Å, 1 Fe at 2.37 Å
O ×1 at 0.1834 0.4318 0.6139; neighbours 1 P at 1.58 Å, 1 Nb at 1.90 Å
O ×1 at 0.5006 0.3453 0.2062; neighbours 1 P at 1.52 Å, 1 Li at 1.98 Å, 1 Fe at 2.02 Å
O ×1 at 0.2705 0.5913 0.2952; neighbours 1 P at 1.60 Å, 1 Nb at 2.00 Å, 1 Li at 2.17 Å
O ×1 at 0.1756 0.2785 0.2278; neighbours 1 P at 1.51 Å, 1 Li at 1.96 Å, 1 Fe at 2.11 Å
O ×1 at 0.0419 0.1414 0.4671; neighbours 1 P at 1.53 Å, 1 Li at 1.94 Å, 1 Fe at 2.02 Å
O ×1 at 0.5669 0.3027 0.9214; neighbours 1 P at 1.54 Å, 1 Li at 2.00 Å, 1 Cu at 2.06 Å, 1 Fe at 2.21 Å
O ×1 at 0.1430 0.9744 0.2894; neighbours 1 P at 1.59 Å, 1 Li at 2.04 Å, 1 Nb at 2.05 Å
O ×1 at 0.2655 0.1971 0.9476; neighbours 1 P at 1.51 Å, 1 Li at 1.91 Å, 1 Fe at 2.00 Å
O ×1 at 0.1213 0.6225 0.9219; neighbours 1 P at 1.51 Å, 1 Li at 1.92 Å, 1 Fe at 2.09 Å
Volume 465.0 Å³ per formula unit, formation energy -2128 kcal/mol

Dy2Ni2Sn
Space group Immm (No. 71), 10 atoms in the conventional cell
Cell: a = 4.253 Å, b = 5.554 Å, c = 8.266 Å
Dy ×4 at 0.5000 0.0000 0.2968; neighbours 6 Ni at 2.92–2.96 Å, 4 Sn at 3.25 Å, 7 Dy at 3.36–4.25 Å
Ni ×4 at 0.0000 0.2162 0.5000; neighbours 1 Ni at 2.40 Å, 2 Sn at 2.65 Å, 6 Dy at 2.92–2.96 Å
Sn ×2 at 0.5000 0.5000 0.5000; neighbours 4 Ni at 2.65 Å, 8 Dy at 3.25 Å
Volume 97.6 Å³ per formula unit, formation energy -75 kcal/mol

V3H2O8
Space group P2_1/c (No. 14), 52 atoms in the conventional cell
Cell: a = 3.643 Å, b = 17.069 Å, c = 9.638 Å, β = 112.08 °
V ×4 at 0.6193 0.4617 0.8693; neighbours 6 O at 1.60–2.26 Å
V ×4 at 0.7192 0.6526 0.9576; neighbours 6 O at 1.59–2.23 Å
V ×4 at 0.6726 0.0563 0.9239; neighbours 5 O at 1.73–1.92 Å
H ×4 at 0.7537 0.7567 0.1278; neighbours 1 O at 0.97 Å
H ×4 at 0.8333 0.1645 0.0973; neighbours 1 O at 0.98 Å
O ×4 at 0.8236 0.5394 0.0739; neighbours 4 V at 1.89–2.26 Å
O ×4 at 0.4699 0.4109 0.7191; neighbours 1 V at 1.60 Å
O ×4 at 0.7773 0.3776 0.0263; neighbours 3 V at 1.85–2.01 Å
O ×4 at 0.5336 0.5587 0.7843; neighbours 3 V at 1.82–2.23 Å
O ×4 at 0.5792 0.7178 0.8313; neighbours 1 V at 1.59 Å
O ×4 at 0.8674 0.7053 0.1282; neighbours 1 H at 0.97 Å, 1 V at 1.77 Å
O ×4 at 0.8231 0.9778 0.0728; neighbours 3 V at 1.89–1.92 Å
O ×4 at 0.7294 0.1516 0.9906; neighbours 1 H at 0.98 Å, 1 V at 1.73 Å
Volume 138.8 Å³ per formula unit, formation energy -603 kcal/mol

* * *

Relaxed crystal structures (±0.05 eV per atom)

Ba3Ta5O15
Space group P4/mbm (No. 127), 46 atoms in the conventional cell
Cell: a = 12.581 Å, c = 3.967 Å
Ba ×2 at 0.5000 0.5000 0.0000
Ba ×4 at 0.1693 0.6693 0.0000
Ta ×8 at 0.5769 0.2870 0.5000
Ta ×2 at 0.5000 0.0000 0.5000
O ×8 at 0.8598 0.9318 0.5000
O ×8 at 0.6565 0.9925 0.5000
O ×2 at 0.0000 0.5000 0.0000
O ×4 at 0.2803 0.7803 0.5000
O ×8 at 0.7085 0.5782 0.0000
Volume 313.9 Å³ per formula unit, formation energy -75.25 eV per formula unit

CuLa2O4
Space group I4/mmm (No. 139), 14 atoms in the conventional cell
Cell: a = 3.772 Å, c = 13.102 Å
La ×4 at 0.0000 0.0000 0.3621
Cu ×2 at 0.5000 0.5000 0.5000
O ×4 at 0.5000 0.0000 0.5000
O ×4 at 0.0000 0.0000 0.1835
Volume 93.2 Å³ per formula unit, formation energy -20.27 eV per formula unit

HoAl2
Space group Fd-3m (No. 227), 24 atoms in the conventional cell, origin choice 2
Cell: a = 7.787 Å
Ho ×8 at 0.8750 0.8750 0.8750
Al ×16 at 0.5000 0.5000 0.5000
Volume 59.0 Å³ per formula unit, formation energy -1.73 eV per formula unit

CsLuNb6Cl18
Space group P-31c (No. 163), 52 atoms in the conventional cell
Cell: a = 9.136 Å, c = 17.122 Å
Cs ×2 at 0.6667 0.3333 0.7500
Lu ×2 at 0.3333 0.6667 0.7500
Nb ×12 at 0.1596 0.2003 0.9311
Cl ×12 at 0.4530 0.0858 0.1623
Cl ×12 at 0.1436 0.4247 0.0013
Cl ×12 at 0.8099 0.7628 0.8378
Volume 618.8 Å³ per formula unit, formation energy -45.56 eV per formula unit

MnSeO4
Space group P2_1/c (No. 14), 24 atoms in the conventional cell
Cell: a = 4.745 Å, b = 11.955 Å, c = 7.417 Å, β = 129.83 °
Mn ×4 at 0.9871 0.7783 0.2514
Se ×4 at 0.4315 0.9043 0.7514
O ×4 at 0.2060 0.8830 0.2504
O ×4 at 0.0564 0.8246 0.5335
O ×4 at 0.4914 0.8241 0.9684
O ×4 at 0.7649 0.8637 0.7514
Volume 80.8 Å³ per formula unit, formation energy -6.76 eV per formula unit

Sr18Fe6Ru3O34
Space group C2/m (No. 12), 122 atoms in the conventional cell
Cell: a = 39.707 Å, b = 3.836 Å, c = 11.539 Å, β = 106.84 °
Sr ×4 at 0.3829 0.0000 0.8759
Sr ×4 at 0.3815 0.0000 0.2228
Sr ×4 at 0.3852 0.0000 0.5503
Sr ×4 at 0.5469 0.5000 0.2231
Sr ×4 at 0.5469 0.5000 0.5452
Sr ×4 at 0.5487 0.5000 0.8728
Sr ×4 at 0.7178 0.0000 0.5498
Sr ×4 at 0.7155 0.0000 0.8750
Sr ×4 at 0.7141 0.0000 0.2226
Fe ×4 at 0.4990 0.0000 0.3361
Fe ×4 at 0.3347 0.5000 0.6697
Fe ×4 at 0.6671 0.5000 0.6691
Ru ×2 at 0.5000 0.0000 0.0000
Ru ×4 at 0.6669 0.5000 0.0006
O ×4 at 0.4470 0.0000 0.9438
O ×4 at 0.4438 0.0000 0.2767
O ×4 at 0.4473 0.0000 0.6176
O ×4 at 0.6680 0.5000 0.8324
O ×4 at 0.6664 0.5000 0.1689
O ×4 at 0.6135 0.5000 0.2897
O ×4 at 0.6152 0.5000 0.6035
O ×4 at 0.6147 0.5000 0.9482
O ×4 at 0.4986 0.5000 0.3307
O ×2 at 0.5000 0.5000 0.0000
O ×4 at 0.7822 0.0000 0.6027
O ×4 at 0.7800 0.0000 0.9442
O ×4 at 0.7792 0.0000 0.2913
O ×4 at 0.6678 0.0000 0.6402
O ×4 at 0.6672 0.0000 0.0009
O ×4 at 0.6660 0.0000 0.3611
O ×4 at 0.4984 0.0000 0.1623
O ×2 at 0.5000 0.0000 0.5000
Volume 841.0 Å³ per formula unit, formation energy -153.11 eV per formula unit